Relaxed crystal structure (calculated, machine-learned potential, ±0.03 eV per atom)

### Fe4O7F
Space group Pc (No. 7), 24 atoms in the conventional cell
Cell: a = 5.380 Å, b = 4.525 Å, c = 9.774 Å, β = 94.98 °
Fe ×2 at 0.2399 0.2684 0.2511; neighbours 5 O at 1.88–2.00 Å, 1 F at 2.00 Å
Fe ×2 at 0.7663 0.2584 0.7541; neighbours 5 O at 1.85–1.89 Å, 1 F at 2.06 Å
Fe ×2 at 0.4905 0.2637 0.9906; neighbours 5 O at 1.88–2.05 Å, 1 F at 2.00 Å
Fe ×2 at 0.0023 0.2455 0.5025; neighbours 6 O at 1.83–1.94 Å
O ×2 at 0.2203 0.5432 0.5747; neighbours 3 Fe at 1.88–1.94 Å
O ×2 at 0.4892 0.5605 0.3162; neighbours 3 Fe at 1.85–1.95 Å
O ×2 at 0.7363 0.5674 0.0795; neighbours 3 Fe at 1.87–2.05 Å
O ×2 at 0.9771 0.5547 0.8367; neighbours 3 Fe at 1.85–1.89 Å
O ×2 at 0.7746 0.0481 0.9200; neighbours 3 Fe at 1.88–1.99 Å
O ×2 at 0.2618 0.0601 0.4289; neighbours 3 Fe at 1.83–1.97 Å
O ×2 at 0.0183 0.0573 0.6729; neighbours 3 Fe at 1.87–2.00 Å
F ×2 at 0.5234 0.0600 0.1728; neighbours 3 Fe at 2.00–2.06 Å
Volume 118.5 Å³ per formula unit, formation energy -17.37 eV per formula unit

Crystal structures of LiFe6O4F8 (±12 kJ/mol)

A) C2, 207.4 Å³ per formula unit, relative energy 92.0 kJ/mol; a = 9.258 Å, b = 6.520 Å, c = 7.320 Å, β = 110.1 °
   Li: 6 F at 1.87–2.35 Å
   Fe: 1 to 3 O at 1.88–2.00 Å, 2 to 5 F at 1.97–2.23 Å
   O: 3 Fe at 1.88–2.00 Å
   F: 0 to 1 Li at 1.87–2.35 Å, 2 to 3 Fe at 1.97–2.23 Å

B) P1, 206.5 Å³ per formula unit, relative energy 2.9 kJ/mol; a = 5.605 Å, b = 5.709 Å, c = 7.622 Å, α = 111.8 °, β = 95.6 °, γ = 109.5 °
   Li: 3 F at 1.83–2.36 Å, 3 O at 1.97–2.24 Å
   Fe: 1 to 3 O at 1.87–1.98 Å, 3 to 5 F at 1.96–2.26 Å
   O: 3 Fe at 1.87–1.98 Å, 0 to 1 Li at 1.97–2.24 Å
   F: 3 Fe at 1.96–2.26 Å, 0 to 1 Li at 1.83–2.36 Å

C) P1, 207.9 Å³ per formula unit, relative energy 0.0 kJ/mol; a = 5.652 Å, b = 5.690 Å, c = 7.695 Å, α = 68.4 °, β = 68.7 °, γ = 69.9 °
   Li: 2 O at 1.87–1.90 Å, 4 F at 1.99–2.14 Å
   Fe: 1 to 3 O at 1.86–1.99 Å, 3 to 5 F at 1.97–2.26 Å
   O: 0 to 1 Li at 1.87–1.90 Å, 3 Fe at 1.86–1.99 Å
   F: 3 Fe at 1.97–2.26 Å, 0 to 1 Li at 1.99–2.14 Å

D) P1, 208.3 Å³ per formula unit, relative energy 3.3 kJ/mol; a = 5.626 Å, b = 5.728 Å, c = 7.652 Å, α = 68.1 °, β = 69.6 °, γ = 70.3 °
   Li: 5 F at 1.85–2.10 Å, 1 O at 1.89 Å
   Fe: 1 to 3 O at 1.85–2.02 Å, 3 to 5 F at 1.97–2.26 Å
   O: 3 Fe at 1.85–2.02 Å, 0 to 1 Li at 1.89 Å
   F: 3 Fe at 1.97–2.26 Å, 0 to 1 Li at 1.85–2.10 Å

E) P1, 208.7 Å³ per formula unit, relative energy 9.0 kJ/mol; a = 5.659 Å, b = 5.688 Å, c = 7.647 Å, α = 68.6 °, β = 69.9 °, γ = 70.2 °
   Li: 5 F at 1.85–2.04 Å, 1 O at 1.91 Å
   Fe: 1 to 3 O at 1.85–1.99 Å, 3 to 5 F at 1.98–2.48 Å
   O: 3 Fe at 1.85–1.99 Å, 0 to 1 Li at 1.91 Å
   F: 3 Fe at 1.98–2.48 Å, 0 to 1 Li at 1.85–2.04 Å

Mixtures of solids and their lowest-energy products at 0 K

3 FeF2 + 2 La → 3 Fe + 2 LaF3
Formation energies (kcal/mol): FeF2 -170.7; La 0.0; Fe 0.0; LaF3 -412.2.
ΔE = 3×(0.0) + 2×(-412.2) − 3×(-170.7) − 2×(0.0) ≈ -312 ± 5 kcal/mol

4 HgSe + 5 Ni → NiHg4 + 4 NiSe
Formation energies (kcal/mol): HgSe -13; Ni 0; NiHg4 -7; NiSe -19.
ΔE = 1×(-7) + 4×(-19) − 4×(-13) − 5×(0) = -31 ± 11 kcal/mol

PuF4 + TlF3: no products of lower energy found